# Crystal structures (calculated, ±5 kJ/mol per atom)

LiMnO
Space group P4/mmm (No. 123), 3 atoms in the conventional cell
Cell: a = 2.943 Å, c = 3.804 Å
Li ×1 at 0.5000 0.5000 0.0000; neighbours 4 O at 2.08 Å
Mn ×1 at 0.0000 0.0000 0.5000; neighbours 2 O at 1.90 Å
O ×1 at 0.0000 0.0000 0.0000; neighbours 2 Mn at 1.90 Å, 4 Li at 2.08 Å
Volume 32.9 Å³ per formula unit, formation energy -427 kJ/mol

---

Ce2Ag3Sb3
Space group P-1 (No. 2), 8 atoms in the conventional cell
Cell: a = 4.203 Å, b = 4.462 Å, c = 11.503 Å, α = 90.15 °, β = 99.61 °, γ = 90.04 °
Ce ×2 at 0.1073 0.4994 0.7460; neighbours 6 Sb at 3.11–4.19 Å, 6 Ag at 3.40–3.72 Å, 4 Ce at 4.20–4.46 Å
Ag ×2 at 0.2575 0.0005 0.0955; neighbours 3 Sb at 2.76–2.78 Å, 2 Ag at 2.82–3.24 Å, 4 Ce at 3.40–3.72 Å
Ag ×1 at 0.5000 0.5000 0.5000; neighbours 4 Sb at 2.87 Å, 4 Ce at 3.48–3.51 Å
Sb ×2 at 0.4311 0.0009 0.3394; neighbours 3 Ag at 2.78–2.89 Å, 4 Ce at 3.21 Å
Sb ×1 at 0.5000 0.5000 0.0000; neighbours 4 Ag at 2.76 Å, 4 Ce at 3.11–4.19 Å
Volume 212.7 Å³ per formula unit, formation energy -400 kJ/mol

---

Rb5BiI10O2
Space group R3 (No. 146), 162 atoms in the conventional cell
Cell: a = 23.384 Å, c = 13.745 Å
Rb ×9 at 0.8137 0.4067 0.1733; neighbours 2 O at 2.89 Å, 6 I at 3.62–3.91 Å
Rb ×9 at 0.1768 0.5883 0.7951; neighbours 2 O at 3.11 Å, 7 I at 3.51–3.99 Å
Rb ×9 at 0.9963 0.7201 0.0026; neighbours 1 O at 2.79 Å, 8 I at 3.68–4.54 Å
Rb ×9 at 0.0577 0.3876 0.6765; neighbours 1 O at 2.79 Å, 8 I at 3.67–4.46 Å
Rb ×9 at 0.8088 0.4041 0.8029; neighbours 7 I at 3.67–3.97 Å
Bi ×9 at 0.8364 0.1642 0.6578; neighbours 6 I at 2.99–3.17 Å
I ×9 at 0.1688 0.8298 0.0984; neighbours 1 Bi at 3.11 Å, 4 Rb at 3.72–3.79 Å
I ×9 at 0.8377 0.1640 0.8751; neighbours 1 Bi at 2.99 Å, 3 Rb at 3.66–3.79 Å
I ×9 at 0.9895 0.4955 0.4841; neighbours 2 I at 2.85–2.96 Å, 4 Rb at 3.84–4.46 Å
I ×3 at 0.6667 0.3333 0.9890; neighbours 6 Rb at 3.85–3.91 Å
I ×3 at 0.0000 0.0000 0.3045; neighbours 6 Rb at 3.67–3.99 Å
I ×3 at 0.3333 0.6667 0.6561; neighbours 6 Rb at 3.62–3.70 Å
I ×9 at 0.8524 0.4267 0.4391; neighbours 1 I at 2.85 Å, 5 Rb at 3.51–3.97 Å
I ×9 at 0.1342 0.5670 0.5158; neighbours 2 O at 1.83 Å, 1 I at 2.96 Å
I ×9 at 0.1285 0.6796 0.3268; neighbours 1 Bi at 3.17 Å, 3 Rb at 3.63–3.78 Å
I ×9 at 0.8840 0.3458 0.9928; neighbours 1 Bi at 3.17 Å, 3 Rb at 3.64–3.76 Å
I ×9 at 0.8780 0.3096 0.6459; neighbours 1 Bi at 3.04 Å, 4 Rb at 3.67–4.38 Å
I ×9 at 0.0989 0.6419 0.9824; neighbours 1 Bi at 3.03 Å, 4 Rb at 3.68–4.54 Å
O ×9 at 0.8208 0.5211 0.2655; neighbours 1 I at 1.83 Å, 3 Rb at 2.79–3.11 Å
O ×9 at 0.0338 0.1886 0.9325; neighbours 1 I at 1.83 Å, 3 Rb at 2.79–3.11 Å
Volume 723.2 Å³ per formula unit, formation energy -1820 kJ/mol

---

Rb6V2U5O23
Space group C2/c (No. 15), 144 atoms in the conventional cell
Cell: a = 24.743 Å, b = 7.076 Å, c = 14.366 Å, β = 104.05 °
Rb ×8 at 0.9641 0.7530 0.9488; neighbours 9 O at 2.79–3.73 Å
Rb ×8 at 0.6300 0.2486 0.1135; neighbours 8 O at 2.82–3.50 Å
Rb ×8 at 0.7902 0.7218 0.8282; neighbours 8 O at 2.81–3.35 Å
U ×8 at 0.6467 0.4619 0.3839; neighbours 7 O at 1.82–2.38 Å
U ×8 at 0.9165 0.4441 0.1712; neighbours 7 O at 1.85–2.74 Å
U ×4 at 0.5000 0.5946 0.7500; neighbours 7 O at 1.85–2.84 Å
V ×8 at 0.7183 0.0487 0.9307; neighbours 4 O at 1.64–1.79 Å
O ×8 at 0.8337 0.9944 0.2293; neighbours 1 U at 1.82 Å, 3 Rb at 2.82–3.35 Å
O ×8 at 0.5648 0.3695 0.8181; neighbours 3 U at 2.27–2.34 Å, 1 Rb at 3.56 Å
O ×8 at 0.6086 0.0735 0.7174; neighbours 1 U at 1.85 Å, 3 Rb at 2.84–2.93 Å
O ×8 at 0.5790 0.2614 0.3200; neighbours 3 U at 2.22–2.25 Å, 2 Rb at 3.50–3.73 Å
O ×8 at 0.7568 0.9994 0.0441; neighbours 1 V at 1.71 Å, 1 U at 2.38 Å, 1 Rb at 2.86 Å
O ×4 at 0.5000 0.9956 0.7500; neighbours 3 U at 2.14–2.84 Å, 2 Rb at 3.67 Å
O ×8 at 0.5232 0.6019 0.6368; neighbours 1 U at 1.85 Å, 3 Rb at 2.81–2.94 Å
O ×8 at 0.7407 0.6058 0.6396; neighbours 1 V at 1.64 Å, 3 Rb at 2.81–2.89 Å
O ×8 at 0.6315 0.4245 0.5014; neighbours 1 U at 1.84 Å, 3 Rb at 2.82–3.08 Å
O ×8 at 0.9366 0.4548 0.0553; neighbours 1 U at 1.85 Å, 3 Rb at 2.79–2.95 Å
O ×8 at 0.8198 0.6478 0.1155; neighbours 1 V at 1.72 Å, 2 U at 2.37–2.74 Å, 1 Rb at 3.16 Å
O ×8 at 0.6627 0.7851 0.4214; neighbours 1 V at 1.79 Å, 2 U at 2.36 Å, 1 Rb at 3.07 Å
Volume 610.0 Å³ per formula unit, formation energy -10263 kJ/mol

---

Na7In2Ti2Si3P3O24
Space group P1 (No. 1), 123 atoms in the conventional cell
Cell: a = 8.917 Å, b = 8.917 Å, c = 21.564 Å, α = 89.87 °, β = 89.72 °, γ = 60.05 °
Na: neighbours 6 to 8 O at 2.33–3.05 Å
Ti: neighbours 6 O at 1.83–2.11 Å
In: neighbours 6 O at 2.03–2.31 Å
Si: neighbours 4 O at 1.60–1.66 Å
P: neighbours 4 O at 1.52–1.56 Å
O: neighbours 0 to 1 P at 1.52–1.56 Å, 0 to 1 Ti at 1.83–2.11 Å, 0 to 3 Na at 2.33–3.05 Å, 0 to 1 Si at 1.60–1.66 Å, 0 to 1 In at 2.03–2.31 Å
Volume 495.3 Å³ per formula unit, formation energy -10633 kJ/mol

---

K2LiBaCoN6O12
Space group P1 (No. 1), 23 atoms in the conventional cell
Cell: a = 7.338 Å, b = 7.372 Å, c = 7.826 Å, α = 63.88 °, β = 62.33 °, γ = 60.53 °
K ×1 at 0.2508 0.2834 0.1710; neighbours 9 O at 2.82–3.41 Å
K ×1 at 0.7318 0.6846 0.8504; neighbours 9 O at 2.76–3.23 Å
Ba ×1 at 0.5043 0.5076 0.4986; neighbours 12 O at 2.79–2.97 Å
Li ×1 at 0.6002 0.0719 0.4384; neighbours 4 O at 1.81–1.97 Å
Co ×1 at 0.9960 0.0094 0.0065; neighbours 6 N at 1.92–2.12 Å
N ×1 at 0.2098 0.1845 0.8101; neighbours 2 O at 1.24–1.26 Å, 1 Co at 2.12 Å
N ×1 at 0.8057 0.8150 0.1907; neighbours 2 O at 1.24–1.27 Å, 1 Co at 2.09 Å
N ×1 at 0.1817 0.8022 0.8209; neighbours 2 O at 1.25 Å, 1 Co at 2.09 Å
N ×1 at 0.8243 0.2049 0.1720; neighbours 2 O at 1.31 Å, 1 Co at 1.92 Å
N ×1 at 0.2017 0.8062 0.1894; neighbours 2 O at 1.25 Å, 1 Co at 2.11 Å
N ×1 at 0.7973 0.2009 0.8160; neighbours 2 O at 1.25 Å, 1 Co at 2.12 Å
O ×1 at 0.6533 0.8471 0.3533; neighbours 1 N at 1.27 Å, 1 Li at 1.85 Å, 1 Ba at 2.79 Å, 1 K at 3.41 Å
O ×1 at 0.8473 0.6471 0.1564; neighbours 1 N at 1.24 Å, 2 K at 2.76–2.86 Å, 1 Ba at 2.90 Å
O ×1 at 0.1685 0.3642 0.8218; neighbours 1 N at 1.24 Å, 2 K at 2.82–2.87 Å, 1 Ba at 2.83 Å
O ×1 at 0.3756 0.1233 0.6663; neighbours 1 N at 1.26 Å, 1 Li at 1.81 Å, 1 Ba at 2.97 Å, 1 K at 3.23 Å
O ×1 at 0.3593 0.8474 0.1697; neighbours 1 N at 1.26 Å, 2 K at 2.87–2.91 Å, 1 Ba at 2.88 Å
O ×1 at 0.6135 0.3117 0.1902; neighbours 1 N at 1.32 Å, 1 Li at 1.97 Å, 2 K at 2.84–3.02 Å, 1 Ba at 2.95 Å
O ×1 at 0.8319 0.3622 0.6756; neighbours 1 N at 1.25 Å, 1 Ba at 2.85 Å, 1 K at 2.88 Å
O ×1 at 0.6446 0.1566 0.8323; neighbours 1 N at 1.25 Å, 1 Ba at 2.92 Å, 2 K at 2.94–3.16 Å
O ×1 at 0.8590 0.1513 0.3404; neighbours 1 N at 1.31 Å, 1 Li at 1.97 Å, 1 Ba at 2.89 Å, 1 K at 3.01 Å
O ×1 at 0.3626 0.6534 0.8376; neighbours 1 N at 1.26 Å, 1 Ba at 2.85 Å, 2 K at 2.88–2.98 Å
O ×1 at 0.1247 0.8232 0.6841; neighbours 1 N at 1.25 Å, 1 Ba at 2.85 Å, 1 K at 3.05 Å
O ×1 at 0.1720 0.6418 0.3248; neighbours 1 N at 1.25 Å, 1 Ba at 2.88 Å, 1 K at 3.07 Å
Volume 313.9 Å³ per formula unit, formation energy -2031 kJ/mol